Crystal structures (computed, ±3 kJ/mol per atom)

### HgClO6
Space group C2/c (No. 15), 64 atoms in the conventional cell
Cell: a = 17.769 Å, b = 7.310 Å, c = 7.138 Å, β = 106.27 °
Hg ×8 at 0.8520 0.8355 0.8578
Cl ×8 at 0.9206 0.2432 0.9066
O ×8 at 0.9019 0.3496 0.7331
O ×8 at 0.0073 0.7038 0.9610
O ×8 at 0.8579 0.2437 0.9965
O ×8 at 0.9307 0.0478 0.8461
O ×8 at 0.7857 0.5978 0.8056
O ×8 at 0.2349 0.0667 0.9029
Volume 111.3 Å³ per formula unit, formation energy 55 kJ/mol

### Hg2ClO
Space group P-1 (No. 2), 8 atoms in the conventional cell
Cell: a = 5.527 Å, b = 5.929 Å, c = 6.570 Å, α = 65.61 °, β = 71.00 °, γ = 66.15 °
Hg ×2 at 0.1134 0.5750 0.0927
Hg ×1 at 0.5000 0.0000 0.0000
Hg ×1 at 0.5000 0.0000 0.5000
Cl ×2 at 0.8526 0.2598 0.6302
O ×2 at 0.5382 0.2045 0.1668
Volume 88.0 Å³ per formula unit, formation energy -208 kJ/mol

### HgClO3
Space group P2_1/c (No. 14), 40 atoms in the conventional cell
Cell: a = 8.098 Å, b = 6.391 Å, c = 14.220 Å, β = 116.87 °
Hg ×4 at 0.6706 0.6968 0.6891
Hg ×4 at 0.7079 0.3278 0.6410
Cl ×4 at 0.8553 0.4816 0.3694
Cl ×4 at 0.7646 0.9791 0.4957
O ×4 at 0.9557 0.8216 0.8744
O ×4 at 0.9442 0.1914 0.8419
O ×4 at 0.6650 0.9889 0.7733
O ×4 at 0.3325 0.6596 0.0702
O ×4 at 0.3370 0.2863 0.0492
O ×4 at 0.7464 0.4901 0.0993
Volume 82.0 Å³ per formula unit, formation energy -38 kJ/mol

### HgPb2Cl2O2
Space group C2/m (No. 12), 14 atoms in the conventional cell
Cell: a = 11.714 Å, b = 3.886 Å, c = 7.727 Å, β = 122.68 °
Hg ×2 at 0.5000 0.5000 0.5000
Pb ×4 at 0.1813 0.0000 0.2533
Cl ×4 at 0.5677 0.0000 0.8333
O ×4 at 0.3062 0.5000 0.4337
Volume 148.0 Å³ per formula unit, formation energy -730 kJ/mol

### Tl3Hg2S3ClO12
Space group P2_1 (No. 4), 42 atoms in the conventional cell
Cell: a = 7.825 Å, b = 9.720 Å, c = 9.803 Å, β = 110.95 °
Tl ×2 at 0.4071 0.7397 0.2296
Tl ×2 at 0.8146 0.8741 0.6428
Tl ×2 at 0.1728 0.5549 0.7994
Hg ×2 at 0.7426 0.4215 0.4608
Hg ×2 at 0.2286 0.1384 0.0036
S ×2 at 0.4845 0.0871 0.3893
S ×2 at 0.0566 0.2016 0.6356
S ×2 at 0.4107 0.8859 0.8894
Cl ×2 at 0.0158 0.3023 0.0081
O ×2 at 0.0114 0.3509 0.5933
O ×2 at 0.3747 0.9550 0.0152
O ×2 at 0.4516 0.4614 0.1469
O ×2 at 0.5109 0.5393 0.4613
O ×2 at 0.9283 0.6314 0.4931
O ×2 at 0.2349 0.2033 0.7562
O ×2 at 0.6244 0.0080 0.3566
O ×2 at 0.4760 0.7351 0.5984
O ×2 at 0.4694 0.7455 0.9421
O ×2 at 0.0860 0.6420 0.3198
O ×2 at 0.3005 0.0607 0.2829
O ×2 at 0.2343 0.8784 0.7639
Volume 348.1 Å³ per formula unit, formation energy -2614 kJ/mol

### Hg6TiP4Cl7
Space group Pa-3 (No. 205), 72 atoms in the conventional cell
Cell: a = 11.712 Å
Ti ×4 at 0.5000 0.5000 0.0000
Hg ×24 at 0.5414 0.1917 0.8006
P ×8 at 0.7316 0.2684 0.7684
P ×8 at 0.1594 0.6594 0.8406
Cl ×24 at 0.0469 0.1964 0.9595
Cl ×4 at 0.0000 0.5000 0.0000
Volume 401.7 Å³ per formula unit, formation energy -1353 kJ/mol